Lowest-energy products of mixtures of solids, 0 K (calculated, from a machine-learned potential)

K2Te + Mn: no products of lower energy found
3 ZrCl4 + 4 Lu = 3 Zr + 4 LuCl3   -8.78 ± 0.4 eV
3 YbBr3 + 2 Y = Y2Br3 + 3 YbBr2   -5.62 ± 0.3 eV
TaCl5 + SnCl2: no products of lower energy found
2 Pr2S3 + 6 PuS2 = S + 4 PrS2 + 3 Pu2S3   -0.86 ± 2 eV
MgS + W: no products of lower energy found
PuF4 + Au: no products of lower energy found
TcF4 + 2 CoF3 = 2 CoF2 + TcF6   -0.18 ± 0.09 eV